## Relaxed crystal structures (calculated, machine-learned potential, ±0.05 eV per atom)

### V5W5Si6
Space group Cm (No. 8), 32 atoms in the conventional cell
Cell: a = 13.357 Å, b = 4.917 Å, c = 9.432 Å, β = 134.78 °
V ×2; neighbours 6 Si at 2.47–2.82 Å, 6 W at 2.72–3.17 Å, 3 V at 2.82–3.16 Å
V ×2; neighbours 6 Si at 2.48–2.80 Å, 6 W at 2.72–3.17 Å, 3 V at 2.83–3.17 Å
V ×2; neighbours 6 Si at 2.48–2.80 Å, 3 V at 2.68–2.83 Å, 6 W at 2.98–3.17 Å
V ×2; neighbours 6 Si at 2.50–2.78 Å, 5 W at 2.70–3.17 Å, 4 V at 2.82–3.19 Å
V ×2; neighbours 6 Si at 2.45–2.80 Å, 5 V at 2.68–3.19 Å, 4 W at 2.83–2.95 Å
Si ×4; neighbours 2 Si at 2.44–2.48 Å, 5 V at 2.53–2.57 Å, 3 W at 2.53–2.56 Å
Si ×2; neighbours 4 W at 2.48–2.57 Å, 6 V at 2.49–2.80 Å
Si ×2; neighbours 5 V at 2.45–2.78 Å, 5 W at 2.56–2.83 Å
Si ×2; neighbours 5 V at 2.48–2.82 Å, 5 W at 2.50–2.80 Å
Si ×2; neighbours 6 W at 2.48–2.82 Å, 4 V at 2.49–2.80 Å
W ×2; neighbours 6 Si at 2.48–2.83 Å, 5 V at 2.70–3.17 Å, 4 W at 2.83–2.97 Å
W ×2; neighbours 6 Si at 2.50–2.82 Å, 5 V at 2.72–3.17 Å, 4 W at 2.83–2.97 Å
W ×2; neighbours 6 Si at 2.48–2.80 Å, 7 V at 2.72–3.17 Å, 2 W at 2.96 Å
W ×4; neighbours 5 W at 2.46–2.97 Å, 4 Si at 2.57–2.59 Å, 5 V at 2.95–2.98 Å
Volume 219.8 Å³ per formula unit, formation energy -5.95 eV per formula unit

### W3Si
Space group Fm-3m (No. 225), 16 atoms in the conventional cell
Cell: a = 6.199 Å
Si ×4; neighbours 14 W at 2.68–3.10 Å
W ×8; neighbours 10 W at 2.68–3.10 Å, 4 Si at 2.68 Å
W ×4; neighbours 8 W at 2.68 Å, 6 Si at 3.10 Å
Volume 59.5 Å³ per formula unit, formation energy 0.85 eV per formula unit